## Crystal structure (computed, ±0.03 eV per atom)

K2Ni2Mo3O12
Space group P2_1/c (No. 14), 76 atoms in the conventional cell
Cell: a = 6.941 Å, b = 8.834 Å, c = 19.646 Å, β = 107.79 °
K ×4 at 0.0009 0.9950 0.2294; neighbours 8 O at 2.63–3.48 Å
K ×4 at 0.6953 0.4544 0.4071; neighbours 7 O at 2.67–3.26 Å
Ni ×4 at 0.2208 0.1543 0.6347; neighbours 6 O at 2.02–2.15 Å
Ni ×4 at 0.4204 0.5740 0.0580; neighbours 6 O at 2.01–2.13 Å
Mo ×4 at 0.3062 0.7351 0.9011; neighbours 4 O at 1.72–1.81 Å
Mo ×4 at 0.4534 0.6567 0.2297; neighbours 4 O at 1.73–1.80 Å
Mo ×4 at 0.9132 0.8385 0.5408; neighbours 5 O at 1.71–2.68 Å
O ×4 at 0.5103 0.8771 0.3880; neighbours 1 Mo at 1.81 Å, 2 Ni at 2.02–2.07 Å
O ×4 at 0.3257 0.4804 0.2213; neighbours 1 Mo at 1.77 Å, 1 Ni at 2.02 Å, 1 K at 2.73 Å
O ×4 at 0.5095 0.6949 0.1489; neighbours 1 Mo at 1.78 Å, 1 Ni at 2.01 Å, 1 K at 2.74 Å
O ×4 at 0.8636 0.0393 0.4345; neighbours 2 Mo at 1.83–2.68 Å, 2 Ni at 2.04–2.15 Å
O ×4 at 0.0598 0.6684 0.8542; neighbours 1 Mo at 1.78 Å, 1 Ni at 2.03 Å, 2 K at 2.76–3.36 Å
O ×4 at 0.6816 0.8421 0.8045; neighbours 1 Mo at 1.80 Å, 1 Ni at 2.04 Å, 2 K at 2.68–2.88 Å
O ×4 at 0.6887 0.9449 0.5378; neighbours 1 Mo at 1.81 Å, 2 Ni at 2.03–2.13 Å
O ×4 at 0.9532 0.7939 0.1071; neighbours 1 Mo at 1.71 Å, 2 K at 2.91–2.92 Å
O ×4 at 0.3396 0.7553 0.9939; neighbours 1 Mo at 1.78 Å, 1 Ni at 2.01 Å, 1 K at 2.69 Å
O ×4 at 0.3309 0.5846 0.3713; neighbours 1 Mo at 1.72 Å, 2 K at 2.66 Å
O ×4 at 0.2882 0.7944 0.2406; neighbours 1 Mo at 1.73 Å, 3 K at 2.63–3.48 Å
O ×4 at 0.1206 0.2312 0.0379; neighbours 1 Mo at 1.77 Å, 1 Ni at 2.08 Å, 1 K at 2.82 Å
Volume 286.7 Å³ per formula unit, formation energy -37.14 eV per formula unit